Crystal structures of ZnTiSnO4 (calculated, ±5 kJ/mol)

1) Pna2_1, 110.2 Å³ per formula unit, energy above the lowest 0.0 kJ/mol; a = 8.643 Å, b = 19.666 Å, c = 5.185 Å
   Ti: 4 O at 1.74–1.88 Å
   Zn: 4 O at 1.89–1.99 Å
   Sn: 3 to 4 O at 2.05–2.93 Å
   O: 1 Ti at 1.74–1.88 Å, 0 to 2 Zn at 1.89–1.99 Å, 0 to 2 Sn at 2.05–2.93 Å

2) P2_12_12_1, 87.5 Å³ per formula unit, energy above the lowest 107.8 kJ/mol; a = 3.110 Å, b = 9.766 Å, c = 11.518 Å
   Ti: 6 O at 1.86–2.26 Å
   Zn: 2 O at 1.97–2.04 Å
   Sn: 6 O at 2.00–2.15 Å
   O: 0 to 3 Sn at 2.00–2.15 Å, 1 to 2 Ti at 1.86–2.26 Å, 0 to 1 Zn at 1.97–2.04 Å

3) P6_3, 112.9 Å³ per formula unit, energy above the lowest 4.3 kJ/mol; a = 9.181 Å, c = 9.278 Å
   Ti: 4 O at 1.76–1.85 Å
   Zn: 4 O at 1.94–1.99 Å
   Sn: 3 to 6 O at 2.12–2.79 Å
   O: 1 Ti at 1.76–1.85 Å, 1 Zn at 1.94–1.99 Å, 1 Sn at 2.12–2.79 Å

* * *

Crystal structures of ZnVGe2O6 (±1.5 kcal/mol)

1) P2_1/c, 115.8 Å³ per formula unit, energy above the lowest 1.6 kcal/mol
   V: 6 O at 2.09–2.18 Å
   Zn: 5 O at 1.97–2.32 Å
   Ge: 4 O at 1.71–1.79 Å
   O: 1 to 2 Ge at 1.71–1.79 Å, 0 to 1 Zn at 1.97–2.32 Å, 0 to 2 V at 2.09–2.18 Å
2) C2/c, 111.2 Å³ per formula unit, energy above the lowest 0.0 kcal/mol
   V: 6 O at 2.10–2.15 Å
   Zn: 6 O at 2.00–2.27 Å
   Ge: 4 O at 1.71–1.79 Å
   O: 1 to 2 Ge at 1.71–1.79 Å, 1 Zn at 2.00–2.27 Å, 0 to 2 V at 2.10–2.15 Å

* * *

Crystal structures of ZnVO2 (±0.6 kcal/mol)

1) C2/m, 48.7 Å³ per formula unit, relative energy 1.0 kcal/mol; a = 14.754 Å, b = 2.866 Å, c = 9.225 Å, β = 93.0 °
   V: 5 to 6 O at 1.73–2.01 Å, 2 V at 2.87 Å
   Zn: 1 to 2 O at 2.02–2.15 Å
   O: 2 to 3 V at 1.73–2.01 Å, 0 to 2 Zn at 2.02–2.15 Å

2) C2/m, 53.0 Å³ per formula unit, relative energy 6.8 kcal/mol; a = 16.807 Å, b = 2.889 Å, c = 9.748 Å, β = 116.4 °
   V: 4 to 6 O at 1.86–2.13 Å
   Zn: 1 to 4 O at 1.85–2.05 Å
   O: 2 to 3 V at 1.86–2.13 Å, 0 to 2 Zn at 1.85–2.05 Å

3) C2, 43.1 Å³ per formula unit, relative energy 2.5 kcal/mol; a = 14.811 Å, b = 2.979 Å, c = 10.386 Å, β = 131.2 °
   V: 6 O at 1.99–2.15 Å
   Zn: 2 to 3 O at 1.99–2.15 Å
   O: 3 V at 1.99–2.15 Å, 1 to 2 Zn at 1.99–2.15 Å

4) Cm, 50.4 Å³ per formula unit, relative energy 0.0 kcal/mol; a = 14.951 Å, b = 2.850 Å, c = 9.509 Å, β = 95.3 °
   V: 5 to 6 O at 1.75–2.02 Å, 2 V at 2.85 Å
   Zn: 1 to 2 O at 1.91–2.11 Å
   O: 2 to 3 V at 1.75–2.02 Å, 0 to 2 Zn at 1.91–2.11 Å

5) C2/m, 44.2 Å³ per formula unit, relative energy 3.0 kcal/mol; a = 14.727 Å, b = 2.967 Å, c = 10.743 Å, β = 131.1 °
   V: 6 O at 1.99–2.14 Å
   Zn: 1 to 3 O at 1.84–2.08 Å, 0 to 1 Zn at 2.35 Å
   O: 0 to 2 Zn at 1.84–2.08 Å, 3 V at 1.99–2.14 Å

* * *

Crystal structures of ZnVO3 (±7 meV/atom)

A) P1, 63.8 Å³ per formula unit, relative energy 112 meV/atom
   V: 5 O at 1.62–1.98 Å
   Zn: 4 O at 2.00 Å
   O: 2 V at 1.98 Å, 2 Zn at 2.00 Å
   O: 2 V at 1.98 Å, 2 Zn at 2.00 Å
   O: 1 V at 1.62 Å

B) Pnma, 47.9 Å³ per formula unit, relative energy 0 meV/atom
   V: 6 O at 1.83–1.99 Å
   Zn: 4 O at 2.00–2.07 Å
   O: 2 V at 1.98 Å, 2 Zn at 2.00–2.07 Å
   O: 2 V at 1.83–1.99 Å, 1 Zn at 2.03 Å